Relaxed crystal structures (computed, ±5 kJ/mol per atom)

LiHoO2
Space group R-3m (No. 166), 12 atoms in the conventional cell
Cell: a = 3.336 Å, c = 14.966 Å
Li ×3 at 0.6667 0.3333 0.3333; neighbours 6 O at 2.33 Å
Ho ×3 at 0.3333 0.6667 0.1667; neighbours 6 O at 2.26 Å
O ×6 at 0.0000 0.0000 0.2455; neighbours 3 Ho at 2.26 Å, 3 Li at 2.33 Å
Volume 48.1 Å³ per formula unit, formation energy -1212 kJ/mol

Cs2Se5
Space group P2_12_12_1 (No. 19), 28 atoms in the conventional cell
Cell: a = 7.009 Å, b = 7.350 Å, c = 18.471 Å
Cs ×4 at 0.1175 0.4179 0.5129; neighbours 12 Se at 3.61–4.64 Å
Cs ×4 at 0.5833 0.2466 0.8407; neighbours 11 Se at 3.50–4.30 Å
Se ×4 at 0.0981 0.9232 0.5197; neighbours 1 Se at 2.33 Å, 6 Cs at 3.62–3.87 Å
Se ×4 at 0.9240 0.8673 0.6250; neighbours 2 Se at 2.33–2.36 Å, 4 Cs at 3.62–4.13 Å
Se ×4 at 0.9586 0.1209 0.7020; neighbours 2 Se at 2.36–2.37 Å, 4 Cs at 3.79–4.64 Å
Se ×4 at 0.7555 0.3463 0.6518; neighbours 2 Se at 2.34–2.37 Å, 4 Cs at 3.65–3.78 Å
Se ×4 at 0.4404 0.2434 0.6593; neighbours 1 Se at 2.34 Å, 5 Cs at 3.50–3.75 Å
Volume 237.9 Å³ per formula unit, formation energy -504 kJ/mol

Li12Mn3FeC4P4O28
Space group Pm (No. 6), 52 atoms in the conventional cell
Cell: a = 8.492 Å, b = 6.415 Å, c = 9.817 Å, β = 96.66 °
Li ×1 at 0.8982 0.0000 0.4031; neighbours 4 O at 1.86–2.12 Å
Li ×1 at 0.8954 0.0000 0.9032; neighbours 4 O at 1.86–2.09 Å
Li ×2 at 0.7340 0.2290 0.1343; neighbours 5 O at 2.08–2.24 Å
Li ×2 at 0.7323 0.2289 0.6362; neighbours 5 O at 2.05–2.23 Å
Li ×2 at 0.2656 0.7305 0.3645; neighbours 5 O at 2.09–2.24 Å
Li ×2 at 0.2680 0.7320 0.8649; neighbours 5 O at 2.07–2.22 Å
Li ×1 at 0.1030 0.5000 0.0959; neighbours 4 O at 1.85–2.11 Å
Li ×1 at 0.1011 0.5000 0.5981; neighbours 4 O at 1.85–2.13 Å
Mn ×1 at 0.6600 0.5000 0.3895; neighbours 6 O at 2.07–2.37 Å
Mn ×1 at 0.6597 0.5000 0.8887; neighbours 6 O at 2.06–2.36 Å
Mn ×1 at 0.3422 0.0000 0.1130; neighbours 6 O at 2.07–2.39 Å
Fe ×1 at 0.3321 0.0000 0.6050; neighbours 6 O at 2.03–2.27 Å
P ×1 at 0.5957 0.0000 0.3716; neighbours 4 O at 1.52–1.55 Å
P ×1 at 0.5920 0.0000 0.8667; neighbours 4 O at 1.52–1.55 Å
P ×1 at 0.4054 0.5000 0.1310; neighbours 4 O at 1.52–1.55 Å
P ×1 at 0.4054 0.5000 0.6324; neighbours 4 O at 1.52–1.54 Å
C ×1 at 0.9614 0.5000 0.3308; neighbours 3 O at 1.27–1.30 Å
C ×1 at 0.9612 0.5000 0.8312; neighbours 3 O at 1.27–1.30 Å
C ×1 at 0.0390 0.0000 0.1680; neighbours 3 O at 1.27–1.30 Å
C ×1 at 0.0413 0.0000 0.6684; neighbours 3 O at 1.28–1.30 Å
O ×1 at 0.9374 0.5000 0.4562; neighbours 1 C at 1.27 Å, 1 Li at 1.85 Å, 1 Mn at 2.37 Å
O ×1 at 0.8980 0.0000 0.2042; neighbours 1 C at 1.29 Å, 3 Li at 1.95–2.08 Å
O ×1 at 0.9358 0.5000 0.9564; neighbours 1 C at 1.27 Å, 1 Li at 1.85 Å, 1 Mn at 2.36 Å
O ×1 at 0.8390 0.5000 0.2387; neighbours 1 C at 1.30 Å, 2 Li at 2.16 Å, 1 Mn at 2.24 Å
O ×1 at 0.9009 0.0000 0.7049; neighbours 1 C at 1.28 Å, 3 Li at 1.95–2.11 Å
O ×1 at 0.8399 0.5000 0.7381; neighbours 1 C at 1.30 Å, 2 Li at 2.16 Å, 1 Mn at 2.25 Å
O ×2 at 0.6978 0.1860 0.4276; neighbours 1 P at 1.54 Å, 2 Li at 2.05–2.12 Å, 1 Mn at 2.07 Å
O ×2 at 0.6960 0.1855 0.9216; neighbours 1 P at 1.54 Å, 1 Mn at 2.06 Å, 2 Li at 2.09 Å
O ×1 at 0.5709 0.5000 0.0865; neighbours 1 P at 1.52 Å, 1 Mn at 2.16 Å, 2 Li at 2.24 Å
O ×1 at 0.5800 0.0000 0.2129; neighbours 1 P at 1.55 Å, 1 Mn at 2.14 Å, 2 Li at 2.17 Å
O ×1 at 0.5705 0.5000 0.5875; neighbours 1 P at 1.52 Å, 1 Mn at 2.17 Å, 2 Li at 2.23 Å
O ×1 at 0.5717 0.0000 0.7080; neighbours 1 P at 1.55 Å, 1 Fe at 2.16 Å, 2 Li at 2.18 Å
O ×1 at 0.4220 0.5000 0.2897; neighbours 1 P at 1.55 Å, 1 Mn at 2.14 Å, 2 Li at 2.17 Å
O ×1 at 0.4296 0.0000 0.4148; neighbours 1 P at 1.52 Å, 1 Fe at 2.13 Å, 2 Li at 2.24 Å
O ×1 at 0.4210 0.5000 0.7906; neighbours 1 P at 1.54 Å, 1 Mn at 2.14 Å, 2 Li at 2.16 Å
O ×1 at 0.4295 0.0000 0.9165; neighbours 1 P at 1.52 Å, 1 Mn at 2.14 Å, 2 Li at 2.22 Å
O ×2 at 0.3033 0.3140 0.0753; neighbours 1 P at 1.54 Å, 1 Mn at 2.07 Å, 2 Li at 2.07–2.11 Å
O ×2 at 0.3037 0.6876 0.5766; neighbours 1 P at 1.54 Å, 1 Fe at 2.03 Å, 2 Li at 2.09–2.13 Å
O ×1 at 0.1609 0.0000 0.2607; neighbours 1 C at 1.30 Å, 2 Li at 2.15 Å, 1 Mn at 2.23 Å
O ×1 at 0.1022 0.5000 0.2946; neighbours 1 C at 1.29 Å, 3 Li at 1.95–2.09 Å
O ×1 at 0.1648 0.0000 0.7593; neighbours 1 C at 1.30 Å, 2 Li at 2.14 Å, 1 Fe at 2.19 Å
O ×1 at 0.0631 0.0000 0.0427; neighbours 1 C at 1.27 Å, 1 Li at 1.86 Å, 1 Mn at 2.39 Å
O ×1 at 0.1025 0.5000 0.7962; neighbours 1 C at 1.29 Å, 3 Li at 1.94–2.10 Å
O ×1 at 0.0657 0.0000 0.5427; neighbours 1 C at 1.28 Å, 1 Li at 1.86 Å, 1 Fe at 2.27 Å
Volume 531.2 Å³ per formula unit, formation energy -11558 kJ/mol

CuCr8Ga3Se16
Space group P-4m2 (No. 115), 28 atoms in the conventional cell
Cell: a = 7.418 Å, c = 10.462 Å
Cr ×4 at 0.7424 0.0000 0.1263; neighbours 6 Se at 2.50–2.57 Å
Cr ×4 at 0.2497 0.5000 0.6277; neighbours 6 Se at 2.51–2.56 Å
Ga ×1 at 0.0000 0.0000 0.5000; neighbours 4 Se at 2.43 Å
Ga ×2 at 0.5000 0.0000 0.7531; neighbours 4 Se at 2.43 Å
Cu ×1 at 0.5000 0.5000 0.0000; neighbours 4 Se at 2.42 Å
Se ×4 at 0.7665 0.5000 0.8673; neighbours 1 Cu at 2.42 Å, 3 Cr at 2.50 Å
Se ×4 at 0.2677 0.0000 0.3668; neighbours 1 Ga at 2.43 Å, 3 Cr at 2.52 Å
Se ×4 at 0.2304 0.0000 0.8851; neighbours 1 Ga at 2.43 Å, 3 Cr at 2.53–2.57 Å
Se ×4 at 0.7327 0.5000 0.3829; neighbours 1 Ga at 2.44 Å, 3 Cr at 2.54–2.56 Å
Volume 575.7 Å³ per formula unit, formation energy -1916 kJ/mol

Ba2Mn2AlF11
Space group P3_2 (No. 145), 48 atoms in the conventional cell
Cell: a = 7.329 Å, c = 14.416 Å
Ba ×3 at 0.5247 0.1885 0.6661; neighbours 12 F at 2.66–3.43 Å
Ba ×3 at 0.1690 0.4790 0.8018; neighbours 11 F at 2.60–3.45 Å
Mn ×3 at 0.6255 0.9952 0.8865; neighbours 6 F at 2.01–2.42 Å
Mn ×3 at 0.8020 0.7709 0.7263; neighbours 6 F at 2.02–2.26 Å
Al ×3 at 0.1638 0.0060 0.8720; neighbours 6 F at 1.74–1.86 Å
F ×3 at 0.6563 0.0855 0.0244; neighbours 2 Mn at 2.07 Å, 2 Ba at 2.78–2.85 Å
F ×3 at 0.5013 0.6881 0.9180; neighbours 1 Mn at 2.01 Å, 2 Ba at 2.66–2.71 Å
F ×3 at 0.0935 0.4184 0.4851; neighbours 1 Al at 1.84 Å, 1 Mn at 2.19 Å, 2 Ba at 2.76–2.87 Å
F ×3 at 0.5420 0.2360 0.1860; neighbours 1 Mn at 2.04 Å, 3 Ba at 2.68–3.09 Å
F ×3 at 0.8996 0.6281 0.1993; neighbours 1 Al at 1.78 Å, 3 Ba at 2.70–3.26 Å
F ×3 at 0.2799 0.3194 0.0824; neighbours 2 Mn at 2.02–2.06 Å, 1 Ba at 2.73 Å
F ×3 at 0.2520 0.9690 0.9782; neighbours 1 Al at 1.74 Å, 2 Ba at 2.60–3.43 Å
F ×3 at 0.0314 0.4959 0.0292; neighbours 1 Mn at 2.04 Å, 3 Ba at 2.66–3.45 Å
F ×3 at 0.9920 0.1072 0.9158; neighbours 1 Al at 1.86 Å, 2 Mn at 2.21–2.42 Å, 1 Ba at 2.88 Å
F ×3 at 0.9583 0.0623 0.4208; neighbours 1 Al at 1.81 Å, 1 Mn at 2.15 Å, 2 Ba at 2.99–3.07 Å
F ×3 at 0.9297 0.7509 0.8660; neighbours 1 Al at 1.80 Å, 1 Mn at 2.26 Å, 2 Ba at 2.76–3.38 Å
Volume 223.5 Å³ per formula unit, formation energy -5671 kJ/mol

K2CaH2S2O9
Space group P2_1/m (No. 11), 32 atoms in the conventional cell
Cell: a = 6.194 Å, b = 7.089 Å, c = 9.679 Å, β = 104.24 °
K ×4 at 0.1955 0.5074 0.3364; neighbours 10 O at 2.66–3.53 Å
Ca ×2 at 0.3327 0.7500 0.9682; neighbours 9 O at 2.39–2.69 Å
H ×4 at 0.4025 0.1397 0.7492; neighbours 1 O at 0.98 Å
S ×2 at 0.2653 0.7500 0.6373; neighbours 4 O at 1.47 Å
S ×2 at 0.8393 0.7500 0.9890; neighbours 4 O at 1.46 Å
O ×2 at 0.5016 0.7500 0.2255; neighbours 2 H at 0.98 Å, 1 Ca at 2.45 Å, 2 K at 2.95 Å
O ×4 at 0.3061 0.4166 0.0186; neighbours 1 S at 1.48 Å, 2 Ca at 2.43–2.51 Å, 1 K at 3.37 Å
O ×2 at 0.9792 0.2500 0.8815; neighbours 1 S at 1.46 Å, 1 Ca at 2.69 Å, 2 K at 2.73 Å
O ×2 at 0.9491 0.2500 0.4703; neighbours 1 S at 1.47 Å, 4 K at 2.84–2.88 Å
O ×2 at 0.5508 0.2500 0.4344; neighbours 1 S at 1.47 Å, 4 K at 2.84–2.94 Å
O ×4 at 0.7209 0.0830 0.2690; neighbours 1 S at 1.48 Å, 1 Ca at 2.53 Å, 2 K at 2.92–3.53 Å
O ×2 at 0.0599 0.2500 0.1342; neighbours 1 S at 1.48 Å, 1 Ca at 2.39 Å, 2 K at 2.66 Å
Volume 206.0 Å³ per formula unit, formation energy -3236 kJ/mol

Tm2P4O13
Space group P2_1/c (No. 14), 76 atoms in the conventional cell
Cell: a = 9.127 Å, b = 8.652 Å, c = 13.843 Å, β = 108.67 °
Tm ×4 at 0.9708 0.0164 0.7766; neighbours 7 O at 2.19–2.78 Å
Tm ×4 at 0.5588 0.9791 0.7780; neighbours 7 O at 2.16–2.55 Å
P ×4 at 0.7940 0.7764 0.5581; neighbours 4 O at 1.48–1.59 Å
P ×4 at 0.7258 0.2645 0.6660; neighbours 4 O at 1.48–1.60 Å
P ×4 at 0.7733 0.6987 0.8431; neighbours 4 O at 1.49–1.60 Å
P ×4 at 0.4614 0.7640 0.5491; neighbours 4 O at 1.48–1.60 Å
O ×4 at 0.8911 0.6342 0.5837; neighbours 1 P at 1.49 Å, 1 Tm at 2.19 Å
O ×4 at 0.8277 0.8977 0.6377; neighbours 1 P at 1.48 Å, 1 Tm at 2.20 Å
O ×4 at 0.8932 0.3003 0.6789; neighbours 1 P at 1.51 Å, 2 Tm at 2.22–2.78 Å
O ×4 at 0.8660 0.5936 0.8005; neighbours 1 P at 1.49 Å, 1 Tm at 2.20 Å
O ×4 at 0.8112 0.6463 0.9593; neighbours 2 P at 1.57–1.60 Å
O ×4 at 0.6177 0.7252 0.5248; neighbours 2 P at 1.59 Å
O ×4 at 0.7319 0.1361 0.7432; neighbours 1 P at 1.53 Å, 2 Tm at 2.25–2.32 Å
O ×4 at 0.8088 0.8719 0.8429; neighbours 1 P at 1.53 Å, 2 Tm at 2.34–2.36 Å
O ×4 at 0.6508 0.1828 0.5578; neighbours 2 P at 1.57–1.60 Å
O ×4 at 0.6286 0.3997 0.6716; neighbours 1 P at 1.48 Å, 1 Tm at 2.16 Å
O ×4 at 0.4858 0.9004 0.6178; neighbours 1 P at 1.49 Å, 1 Tm at 2.21 Å
O ×4 at 0.5984 0.6878 0.7932; neighbours 1 P at 1.53 Å, 2 Tm at 2.32–2.55 Å
O ×4 at 0.5983 0.1201 0.9188; neighbours 1 P at 1.48 Å, 1 Tm at 2.23 Å
Volume 258.9 Å³ per formula unit, formation energy -5514 kJ/mol

CdCe2Se4
Space group I-42d (No. 122), 28 atoms in the conventional cell
Cell: a = 8.706 Å, c = 9.217 Å
Ce ×8 at 0.3695 0.7500 0.1250; neighbours 8 Se at 2.91–3.29 Å
Cd ×4 at 0.5000 0.5000 0.5000; neighbours 4 Se at 2.79 Å
Se ×16 at 0.5701 0.3063 0.8086; neighbours 1 Cd at 2.79 Å, 4 Ce at 2.91–3.29 Å
Volume 174.6 Å³ per formula unit, formation energy -1178 kJ/mol